Crystal structures (computed, ±0.05 eV/atom)

SmNi2As2
Space group I4/mmm (No. 139), 10 atoms in the conventional cell
Cell: a = 4.040 Å, c = 9.850 Å
Sm ×2 at 0.0000 0.0000 0.0000; neighbours 10 As at 3.13–3.65 Å, 8 Ni at 3.19 Å, 4 Sm at 4.04 Å
Ni ×4 at 0.0000 0.5000 0.2500; neighbours 4 As at 2.34 Å, 4 Ni at 2.86 Å, 4 Sm at 3.19 Å
As ×4 at 0.0000 0.0000 0.3707; neighbours 4 Ni at 2.34 Å, 1 As at 2.55 Å, 5 Sm at 3.13–3.65 Å
Volume 80.4 Å³ per formula unit, formation energy -0.919 eV/atom

---

Sm2Ni12As7
Space group P-6 (No. 174), 21 atoms in the conventional cell
Cell: a = 9.355 Å, c = 3.811 Å
Sm ×1 at 0.6667 0.3333 0.5000; neighbours 9 As at 2.98–3.91 Å, 12 Ni at 3.13–3.27 Å, 2 Sm at 3.81 Å
Sm ×1 at 0.3333 0.6667 0.0000; neighbours 9 As at 2.97–3.84 Å, 12 Ni at 3.07–3.70 Å, 2 Sm at 3.81 Å
Ni ×3 at 0.3804 0.9442 0.5000; neighbours 4 As at 2.34–2.39 Å, 5 Ni at 2.55–3.01 Å, 3 Sm at 3.07–3.27 Å
Ni ×3 at 0.8724 0.7218 0.5000; neighbours 4 As at 2.26–2.38 Å, 7 Ni at 2.55–2.79 Å, 1 Sm at 3.15 Å
Ni ×3 at 0.9517 0.5743 0.0000; neighbours 4 As at 2.37–2.43 Å, 5 Ni at 2.66–2.74 Å, 3 Sm at 3.13–3.23 Å
Ni ×3 at 0.1137 0.9032 0.0000; neighbours 5 As at 2.42–2.62 Å, 9 Ni at 2.66–3.01 Å, 1 Sm at 3.70 Å
As ×3 at 0.1153 0.7120 0.5000; neighbours 7 Ni at 2.32–2.62 Å, 3 Sm at 2.97–3.91 Å
As ×3 at 0.7033 0.5950 0.0000; neighbours 7 Ni at 2.37–2.43 Å, 3 Sm at 2.98–3.84 Å
As ×1 at 0.0000 0.0000 0.5000; neighbours 9 Ni at 2.26–2.56 Å
Volume 288.9 Å³ per formula unit, formation energy -0.642 eV/atom